Polymorphs of Li2FeHPO5 (calculated, ±6 kJ/mol)

a) P-1, 93.9 Å³ per formula unit, relative energy 0.0 kJ/mol; a = 5.281 Å, b = 5.476 Å, c = 7.449 Å, α = 108.5 °, β = 109.5 °, γ = 95.3 °
   Li: 4 to 6 O at 1.91–2.37 Å
   Fe: 6 O at 2.09–2.19 Å
   P: 4 O at 1.53–1.54 Å
   H: 1 O at 0.97 Å
   O: 0 to 1 H at 0.97 Å, 2 Li at 1.91–2.37 Å, 1 to 2 Fe at 2.09–2.19 Å, 0 to 1 P at 1.53–1.54 Å
b) P2_1/c, 100.3 Å³ per formula unit, relative energy 12.9 kJ/mol; a = 8.016 Å, b = 9.632 Å, c = 5.370 Å, β = 104.5 °
   Li: 4 O at 1.93–2.25 Å
   Fe: 5 O at 1.97–2.29 Å
   P: 4 O at 1.53–1.56 Å
   H: 1 O at 0.97 Å
   O: 0 to 1 H at 0.97 Å, 0 to 3 Li at 1.93–2.25 Å, 0 to 2 Fe at 1.97–2.29 Å, 0 to 1 P at 1.53–1.56 Å

* * *

Crystal structures (±5 kJ/mol per atom)

### FeHO2
Space group P1 (No. 1), 64 atoms in the conventional cell
Cell: a = 6.054 Å, b = 9.244 Å, c = 10.984 Å, α = 84.35 °, β = 89.60 °, γ = 89.60 °
Fe: neighbours 6 O at 1.86–2.53 Å
H: neighbours 1 O at 0.96–1.02 Å
O: neighbours 3 Fe at 1.86–2.53 Å, 0 to 1 H at 0.96–1.02 Å
Volume 38.2 Å³ per formula unit, formation energy -542 kJ/mol

### FeHO2
Space group P1 (No. 1), 64 atoms in the conventional cell
Cell: a = 6.038 Å, b = 9.002 Å, c = 11.125 Å, α = 95.63 °, β = 90.38 °, γ = 90.07 °
Fe: neighbours 6 O at 1.88–2.55 Å
H: neighbours 1 O at 0.97–1.01 Å
O: neighbours 3 Fe at 1.88–2.55 Å, 0 to 1 H at 0.97–1.01 Å
Volume 37.6 Å³ per formula unit, formation energy -549 kJ/mol

### FeHO2
Space group I4/m (No. 87), 32 atoms in the conventional cell
Cell: a = 10.394 Å, c = 3.021 Å
Fe ×8 at 0.8526 0.6474 0.5000
H ×8 at 0.3450 0.5844 0.5000
O ×8 at 0.2911 0.6593 0.5000
O ×8 at 0.8315 0.5350 0.0000
Volume 40.8 Å³ per formula unit, formation energy -557 kJ/mol

### FeHO2
Space group Pnma (No. 62), 16 atoms in the conventional cell
Cell: a = 9.901 Å, b = 3.007 Å, c = 4.576 Å
Fe ×4 at 0.1457 0.2500 0.5505
H ×4 at 0.4159 0.2500 0.5981
O ×4 at 0.4469 0.2500 0.8015
O ×4 at 0.6989 0.7500 0.7057
Volume 34.1 Å³ per formula unit, formation energy -583 kJ/mol

### Fe4H14O13
Space group P1 (No. 1), 31 atoms in the conventional cell
Cell: a = 5.601 Å, b = 6.826 Å, c = 7.172 Å, α = 113.02 °, β = 99.00 °, γ = 98.53 °
Fe ×1 at 0.5139 0.9976 0.9688
Fe ×1 at 0.5343 0.4997 0.4939
Fe ×1 at 0.0062 0.5232 0.0054
Fe ×1 at 0.0168 0.9869 0.5159
H ×1 at 0.3148 0.5376 0.8717
H ×1 at 0.6815 0.4875 0.1070
H ×1 at 0.2678 0.4184 0.8434
H ×1 at 0.6727 0.5613 0.0519
H ×1 at 0.4851 0.7999 0.2946
H ×1 at 0.6195 0.8814 0.5759
H ×1 at 0.3611 0.1221 0.3921
H ×1 at 0.5118 0.1882 0.6741
H ×1 at 0.1385 0.1550 0.9548
H ×1 at 0.9457 0.1766 0.2520
H ×1 at 0.8895 0.9224 0.1127
H ×1 at 0.0562 0.8531 0.8004
H ×1 at 0.9348 0.3921 0.5829
H ×1 at 0.0183 0.6026 0.5523
O ×1 at 0.6153 0.7140 0.8168
O ×1 at 0.4316 0.2747 0.1766
O ×1 at 0.1364 0.7515 0.2932
O ×1 at 0.8766 0.2365 0.7417
O ×1 at 0.3408 0.8275 0.2078
O ×1 at 0.6650 0.7755 0.4579
O ×1 at 0.3431 0.2300 0.5234
O ×1 at 0.6349 0.1474 0.7700
O ×1 at 0.1714 0.2747 0.0960
O ×1 at 0.8352 0.0399 0.2264
O ×1 at 0.8850 0.7389 0.9021
O ×1 at 0.1860 0.9269 0.7538
O ×1 at 0.9101 0.4571 0.4846
Volume 242.5 Å³ per formula unit, formation energy -2176 kJ/mol

### FeHO2
Space group Pna2_1 (No. 33), 16 atoms in the conventional cell
Cell: a = 7.880 Å, b = 5.700 Å, c = 3.341 Å
Fe ×4 at 0.7603 0.7551 0.1818
H ×4 at 0.0065 0.5639 0.4232
O ×4 at 0.2228 0.0795 0.1858
O ×4 at 0.0095 0.6821 0.2089
Volume 37.5 Å³ per formula unit, formation energy -525 kJ/mol

* * *

Polymorphs of MgFe4H4O8 (±7 meV/atom)

a) P1, 155.6 Å³ per formula unit, energy above the lowest 38 meV/atom; a = 2.982 Å, b = 6.302 Å, c = 8.467 Å, α = 94.5 °, β = 91.4 °, γ = 101.1 °
   Mg: 5 O at 2.07–2.14 Å
   Fe: 4 to 6 O at 1.92–2.30 Å
   H: 1 O at 0.97–0.99 Å
   O: 2 to 4 Fe at 1.92–2.30 Å, 0 to 2 Mg at 2.07–2.14 Å, 0 to 1 H at 0.97–0.99 Å
b) P1, 150.6 Å³ per formula unit, energy above the lowest 88 meV/atom; a = 2.950 Å, b = 7.099 Å, c = 7.402 Å, α = 99.2 °, β = 99.4 °, γ = 92.4 °
   Mg: 5 O at 2.06–2.16 Å
   Fe: 5 to 6 O at 1.93–2.30 Å
   H: 1 O at 0.98–1.01 Å
   O: 2 to 3 Fe at 1.93–2.30 Å, 0 to 2 Mg at 2.06–2.16 Å, 0 to 1 H at 0.98–1.01 Å
c) C2, 179.2 Å³ per formula unit, energy above the lowest 60 meV/atom; a = 15.373 Å, b = 3.022 Å, c = 9.972 Å, β = 129.3 °
   Mg: 6 O at 2.01–2.12 Å
   Fe: 6 O at 1.93–2.34 Å
   H: 1 O at 0.96 Å
   O: 0 to 1 H at 0.96 Å, 3 Fe at 1.93–2.34 Å, 0 to 2 Mg at 2.01–2.12 Å
d) I4/m, 168.6 Å³ per formula unit, energy above the lowest 265 meV/atom; a = 10.539 Å, c = 3.036 Å
   Mg: 2 Mg at 3.04 Å
   Fe: 6 O at 1.93–2.13 Å
   H: 1 O at 0.97 Å
   O: 0 to 1 H at 0.97 Å, 3 Fe at 1.93–2.13 Å
e) Pm, 158.2 Å³ per formula unit, energy above the lowest 51 meV/atom; a = 4.859 Å, b = 2.981 Å, c = 10.951 Å, β = 94.2 °
   Mg: 5 O at 1.98–2.13 Å
   Fe: 5 to 6 O at 1.87–2.20 Å
   H: 1 O at 0.96 Å
   O: 0 to 1 H at 0.96 Å, 2 to 3 Fe at 1.87–2.20 Å, 0 to 2 Mg at 1.98–2.13 Å
f) C2/m, 195.8 Å³ per formula unit, energy above the lowest 0 meV/atom; a = 15.290 Å, b = 3.243 Å, c = 7.914 Å, β = 93.6 °
   Mg: 6 O at 2.08 Å
   Fe: 5 to 6 O at 1.88–2.20 Å
   H: 1 O at 0.96 Å
   O: 0 to 1 H at 0.96 Å, 0 to 2 Mg at 2.08 Å, 1 to 4 Fe at 1.88–2.20 Å

* * *

Crystal structures (±0.05 eV/atom)

### FeRe2H8O12
Space group P-1 (No. 2), 23 atoms in the conventional cell
Cell: a = 6.580 Å, b = 6.814 Å, c = 7.092 Å, α = 70.57 °, β = 65.21 °, γ = 71.89 °
Fe ×1 at 0.0000 0.5000 0.0000
Re ×2 at 0.3285 0.0748 0.2921
H ×2 at 0.8127 0.2596 0.9167
H ×2 at 0.0427 0.2830 0.7216
H ×2 at 0.4501 0.4030 0.7332
H ×2 at 0.3277 0.6269 0.6376
O ×2 at 0.3250 0.8051 0.3811
O ×2 at 0.2813 0.1749 0.5036
O ×2 at 0.5868 0.1167 0.0954
O ×2 at 0.1111 0.2029 0.1892
O ×2 at 0.9244 0.3501 0.8331
O ×2 at 0.3242 0.5208 0.7699
Volume 266.7 Å³ per formula unit, formation energy -1.348 eV/atom

### Fe3H9S2O15
Space group P1 (No. 1), 29 atoms in the conventional cell
Cell: a = 7.016 Å, b = 7.030 Å, c = 7.054 Å, α = 62.07 °, β = 62.05 °, γ = 62.64 °
Fe ×1 at 0.0048 0.0014 0.5035
Fe ×1 at 0.9993 0.5072 0.0029
Fe ×1 at 0.5069 0.9946 1.0000
H ×1 at 0.7221 0.3119 0.3180
H ×1 at 0.3040 0.3038 0.7220
H ×1 at 0.3152 0.7171 0.3183
H ×1 at 0.2842 0.7018 0.7003
H ×1 at 0.6911 0.6909 0.2889
H ×1 at 0.6969 0.2839 0.6926
H ×1 at 0.1036 0.1154 0.9453
H ×1 at 0.0488 0.8752 0.1094
H ×1 at 0.8442 0.0935 0.0534
S ×1 at 0.3225 0.3135 0.3004
S ×1 at 0.6943 0.6888 0.6921
O ×1 at 0.8868 0.2683 0.2683
O ×1 at 0.2483 0.2474 0.8872
O ×1 at 0.2663 0.8817 0.2636
O ×1 at 0.1256 0.7278 0.7296
O ×1 at 0.7377 0.7371 0.1242
O ×1 at 0.7311 0.1220 0.7308
O ×1 at 0.4087 0.3981 0.3877
O ×1 at 0.6072 0.6012 0.6081
O ×1 at 0.1838 0.1708 0.4908
O ×1 at 0.1838 0.5064 0.1598
O ×1 at 0.5154 0.1775 0.1558
O ×1 at 0.8360 0.8282 0.4979
O ×1 at 0.8314 0.4984 0.8342
O ×1 at 0.5028 0.8284 0.8308
O ×1 at 0.0052 0.0158 0.9919
Volume 258.4 Å³ per formula unit, formation energy -1.408 eV/atom

### FeH2SO5
Space group C2/c (No. 15), 36 atoms in the conventional cell
Cell: a = 6.947 Å, b = 7.621 Å, c = 7.561 Å, β = 116.21 °
Fe ×4 at 0.2500 0.7500 0.0000
H ×8 at 0.5851 0.4668 0.7062
S ×4 at 0.5000 0.9082 0.7500
O ×4 at 0.0000 0.8916 0.7500
O ×8 at 0.5166 0.7993 0.5984
O ×8 at 0.6927 0.0223 0.8398
Volume 89.8 Å³ per formula unit, formation energy -1.491 eV/atom

### Fe3H28S4O30
Space group P-1 (No. 2), 65 atoms in the conventional cell
Cell: a = 6.343 Å, b = 6.354 Å, c = 15.013 Å, α = 91.32 °, β = 93.94 °, γ = 100.16 °
Fe ×1 at 0.0000 0.0000 0.0000
Fe ×2 at 0.6515 0.3968 0.3179
H ×2 at 0.6626 0.2030 0.0147
H ×2 at 0.7452 0.1664 0.1144
H ×2 at 0.7327 0.6608 0.0570
H ×2 at 0.9652 0.6119 0.0836
H ×2 at 0.8115 0.7666 0.8559
H ×2 at 0.7480 0.9938 0.8384
H ×2 at 0.6202 0.0246 0.2369
H ×2 at 0.8604 0.0905 0.2766
H ×2 at 0.0430 0.5225 0.2577
H ×2 at 0.9904 0.7032 0.3211
H ×2 at 0.6973 0.1963 0.4772
H ×2 at 0.9227 0.2812 0.4415
H ×2 at 0.6858 0.6942 0.4474
H ×2 at 0.5038 0.7490 0.3791
S ×2 at 0.4003 0.6294 0.1635
S ×2 at 0.2323 0.0889 0.3848
O ×2 at 0.5604 0.5044 0.2036
O ×2 at 0.4129 0.8280 0.2172
O ×2 at 0.1819 0.5028 0.1660
O ×2 at 0.4543 0.6672 0.0722
O ×2 at 0.3642 0.2316 0.3235
O ×2 at 0.3585 0.9366 0.4219
O ×2 at 0.1709 0.2233 0.4560
O ×2 at 0.0407 0.9784 0.3315
O ×2 at 0.7470 0.1215 0.0527
O ×2 at 0.8839 0.6940 0.0453
O ×2 at 0.8205 0.9115 0.8803
O ×2 at 0.7394 0.1484 0.2470
O ×2 at 0.9610 0.5476 0.3091
O ×2 at 0.7694 0.2926 0.4343
O ×2 at 0.6087 0.6546 0.3885
Volume 593.8 Å³ per formula unit, formation energy -1.308 eV/atom

### Fe3H4S4O18
Space group P2_1/c (No. 14), 58 atoms in the conventional cell
Cell: a = 5.117 Å, b = 14.191 Å, c = 9.580 Å, β = 119.18 °
Fe ×2 at 0.0000 0.0000 0.0000
Fe ×4 at 0.7251 0.8460 0.4743
H ×4 at 0.1154 0.8252 0.9371
H ×4 at 0.3580 0.8924 0.9375
S ×4 at 0.5957 0.0681 0.3219
S ×4 at 0.0167 0.8310 0.2281
O ×4 at 0.4139 0.0596 0.1478
O ×4 at 0.6387 0.9760 0.3979
O ×4 at 0.4495 0.1320 0.3827
O ×4 at 0.8830 0.1081 0.3533
O ×4 at 0.3314 0.7994 0.3009
O ×4 at 0.9878 0.9320 0.1976
O ×4 at 0.9068 0.8043 0.3396
O ×4 at 0.8413 0.7811 0.0753
O ×4 at 0.2230 0.8834 0.9807
Volume 303.7 Å³ per formula unit, formation energy -1.526 eV/atom

### FeH7SO8
Space group P-1 (No. 2), 68 atoms in the conventional cell
Cell: a = 6.599 Å, b = 8.790 Å, c = 11.532 Å, α = 97.69 °, β = 95.77 °, γ = 90.18 °
Fe ×2 at 0.3551 0.0892 0.0639
Fe ×2 at 0.2726 0.0725 0.7627
H ×2 at 0.6632 0.4027 0.2964
H ×2 at 0.1623 0.1239 0.5413
H ×2 at 0.6097 0.6356 0.2352
H ×2 at 0.1871 0.3756 0.2178
H ×2 at 0.1185 0.5091 0.1483
H ×2 at 0.0242 0.8285 0.3838
H ×2 at 0.3078 0.7052 0.4490
H ×2 at 0.1609 0.5503 0.7741
H ×2 at 0.5545 0.3549 0.1060
H ×2 at 0.5639 0.2544 0.7175
H ×2 at 0.0277 0.1292 0.3114
H ×2 at 0.9542 0.1444 0.1788
H ×2 at 0.4586 0.6949 0.0298
H ×2 at 0.1926 0.6197 0.3318
S ×2 at 0.4234 0.1747 0.3506
S ×2 at 0.0577 0.7870 0.0679
O ×2 at 0.0624 0.1695 0.0389
O ×2 at 0.4523 0.2628 0.7685
O ×2 at 0.6915 0.4535 0.2295
O ×2 at 0.0822 0.2221 0.8406
O ×2 at 0.1006 0.1106 0.6128
O ×2 at 0.5330 0.0271 0.3429
O ×2 at 0.1534 0.6410 0.0409
O ×2 at 0.2405 0.7203 0.3722
O ×2 at 0.2416 0.1601 0.4105
O ×2 at 0.5569 0.3004 0.4072
O ×2 at 0.4682 0.2998 0.0384
O ×2 at 0.3859 0.0104 0.9044
O ×2 at 0.2115 0.9085 0.1128
O ×2 at 0.9091 0.1198 0.2520
O ×2 at 0.1051 0.4671 0.2213
O ×2 at 0.3546 0.2047 0.2279
Volume 164.9 Å³ per formula unit, formation energy -1.330 eV/atom

* * *

Crystal structures (±5 kJ/mol per atom)

### FeTiH2
Space group Pmc2_1 (No. 26), 8 atoms in the conventional cell
Cell: a = 3.060 Å, b = 4.592 Å, c = 4.539 Å
Ti ×2 at 0.5000 0.2686 0.3081; neighbours 6 H at 1.88–2.21 Å, 8 Fe at 2.69–2.83 Å
Fe ×2 at 0.0000 0.2132 0.8038; neighbours 4 H at 1.66–1.75 Å, 8 Ti at 2.69–2.83 Å
H ×2 at 0.5000 0.8745 0.4170; neighbours 2 Fe at 1.66 Å, 2 Ti at 1.88–1.89 Å
H ×2 at 0.0000 0.4946 0.5529; neighbours 2 Fe at 1.72–1.75 Å, 4 Ti at 2.16–2.21 Å
Volume 31.9 Å³ per formula unit, formation energy -75 kJ/mol

---

### Fe2Ti2H3
Space group Cmmm (No. 65), 14 atoms in the conventional cell
Cell: a = 5.867 Å, b = 6.190 Å, c = 3.325 Å
Ti ×4 at 0.2492 0.0000 0.5000; neighbours 6 H at 2.11–2.21 Å, 8 Fe at 2.63–2.78 Å
Fe ×4 at 0.0000 0.2724 0.0000; neighbours 3 H at 1.67–1.69 Å, 8 Ti at 2.63–2.78 Å
H ×4 at 0.0000 0.7441 0.5000; neighbours 2 Fe at 1.67 Å, 4 Ti at 2.11–2.16 Å
H ×2 at 0.0000 0.0000 0.0000; neighbours 2 Fe at 1.69 Å, 4 Ti at 2.21 Å
Volume 60.4 Å³ per formula unit, formation energy -139 kJ/mol

---

### YFe11VH
Space group Imm2 (No. 44), 28 atoms in the conventional cell
Cell: a = 4.741 Å, b = 8.463 Å, c = 8.477 Å
Y ×2 at 0.0000 0.5000 0.0044; neighbours 2 H at 2.37 Å, 19 Fe at 3.03–3.24 Å, 1 V at 3.15 Å
V ×2 at 0.0000 0.5000 0.6329; neighbours 13 Fe at 2.30–2.89 Å, 1 Y at 3.15 Å
Fe ×2 at 0.5000 0.5000 0.2291; neighbours 1 H at 1.92 Å, 10 Fe at 2.43–2.71 Å, 2 Y at 3.04 Å
Fe ×2 at 0.5000 0.5000 0.7721; neighbours 1 H at 1.95 Å, 8 Fe at 2.43–2.70 Å, 2 V at 2.65 Å, 2 Y at 3.08 Å
Fe ×4 at 0.0000 0.2232 0.4990; neighbours 1 H at 1.89 Å, 9 Fe at 2.43–2.71 Å, 1 V at 2.60 Å, 2 Y at 3.03 Å
Fe ×8 at 0.7504 0.2498 0.2506; neighbours 9 Fe at 2.37–2.61 Å, 1 V at 2.62 Å, 2 Y at 3.20–3.24 Å
Fe ×2 at 0.0000 0.5000 0.3615; neighbours 1 V at 2.30 Å, 12 Fe at 2.60–2.90 Å, 1 Y at 3.03 Å
Fe ×4 at 0.5000 0.6417 0.4988; neighbours 11 Fe at 2.40–2.90 Å, 2 V at 2.89 Å, 1 Y at 3.03 Å
H ×2 at 0.5000 0.5000 0.0021; neighbours 4 Fe at 1.89–1.95 Å, 2 Y at 2.37 Å
Volume 170.1 Å³ per formula unit, formation energy -47 kJ/mol

* * *

Polymorphs of LiFe2HP2O8 (±9 kJ/mol)

A) P-1, 154.6 Å³ per formula unit, energy above the lowest 17.6 kJ/mol; a = 4.910 Å, b = 8.401 Å, c = 15.074 Å, α = 84.2 °, β = 89.8 °, γ = 90.0 °
   Li: 3 O at 1.91–2.18 Å
   Fe: 6 O at 2.05–2.17 Å
   P: 4 O at 1.51–1.59 Å
   H: 1 O at 1.01 Å
   O: 1 P at 1.51–1.59 Å, 0 to 2 Fe at 2.05–2.17 Å, 0 to 2 Li at 1.91–2.18 Å, 0 to 1 H at 1.01 Å

B) P2_1, 155.1 Å³ per formula unit, energy above the lowest 0.0 kJ/mol; a = 4.886 Å, b = 8.697 Å, c = 7.564 Å, β = 105.1 °
   Li: 5 O at 1.99–2.31 Å
   Fe: 5 O at 1.95–2.27 Å
   P: 4 O at 1.51–1.61 Å
   H: 1 O at 1.02 Å
   O: 1 P at 1.51–1.61 Å, 1 to 2 Fe at 1.95–2.27 Å, 0 to 1 Li at 1.99–2.31 Å, 0 to 1 H at 1.02 Å

C) P-1, 169.6 Å³ per formula unit, energy above the lowest 1.4 kJ/mol; a = 5.065 Å, b = 8.195 Å, c = 8.590 Å, α = 92.2 °, β = 96.0 °, γ = 106.5 °
   Li: 4 O at 1.98–2.13 Å
   Fe: 4 to 5 O at 1.94–2.47 Å
   P: 4 O at 1.51–1.59 Å
   H: 1 O at 0.99 Å
   O: 1 P at 1.51–1.59 Å, 0 to 2 Fe at 1.94–2.47 Å, 0 to 1 Li at 1.98–2.13 Å, 0 to 1 H at 0.99 Å